# Relaxed crystal structures (computed, from a machine-learned potential, ±5 kJ/mol per atom)

FeH8N2F5
Space group P2_1 (No. 4), 64 atoms in the conventional cell
Cell: a = 7.157 Å, b = 10.506 Å, c = 8.914 Å, β = 90.02 °
Fe ×2 at 0.4987 0.4946 0.2476; neighbours 5 F at 1.82–1.95 Å
Fe ×2 at 0.0017 0.0047 0.7487; neighbours 5 F at 1.82–1.95 Å
H ×2 at 0.9991 0.4199 0.5648; neighbours 1 F at 0.96 Å
H ×2 at 0.5010 0.0801 0.0654; neighbours 1 F at 0.96 Å
H ×2 at 0.1923 0.6989 0.5893
H ×2 at 0.2653 0.8588 0.0570
H ×2 at 0.6927 0.3000 0.9100
H ×2 at 0.3054 0.2808 0.9461; neighbours 1 N at 1.02 Å
H ×2 at 0.1945 0.2229 0.4424; neighbours 1 N at 1.02 Å
H ×2 at 0.8379 0.1732 0.1265; neighbours 1 N at 1.03 Å
H ×2 at 0.6634 0.3277 0.6266; neighbours 1 N at 1.04 Å
H ×2 at 0.1281 0.3844 0.9385; neighbours 1 N at 1.03 Å
H ×2 at 0.3703 0.1174 0.4415; neighbours 1 N at 1.03 Å
H ×2 at 0.2350 0.6403 0.5572
H ×2 at 0.1693 0.2814 0.7952; neighbours 1 N at 1.03 Å
H ×2 at 0.3335 0.2165 0.2939; neighbours 1 N at 1.02 Å
H ×2 at 0.3141 0.4033 0.8297; neighbours 1 N at 1.02 Å
H ×2 at 0.1862 0.0967 0.3312; neighbours 1 N at 1.02 Å
N ×2 at 0.4710 0.7921 0.3608; neighbours 1 H at 1.04 Å
N ×2 at 0.0287 0.7087 0.8604; neighbours 1 H at 1.03 Å
N ×2 at 0.2281 0.3371 0.8770; neighbours 4 H at 1.02 Å
N ×2 at 0.2722 0.1636 0.3770; neighbours 4 H at 1.02 Å
F ×2 at 0.2512 0.5716 0.2463; neighbours 2 Fe at 1.94 Å
F ×2 at 0.2487 0.9271 0.7478; neighbours 2 Fe at 1.94 Å
F ×2 at 0.4918 0.0121 0.5492; neighbours 1 Fe at 1.82 Å
F ×2 at 0.0063 0.4884 0.0479; neighbours 1 Fe at 1.82 Å
F ×2 at 0.5493 0.0633 0.1638; neighbours 1 H at 0.96 Å
F ×2 at 0.9505 0.4367 0.6631; neighbours 1 H at 0.96 Å
F ×2 at 0.9012 0.6538 0.3231; neighbours 1 Fe at 1.83 Å
F ×2 at 0.5984 0.8455 0.8241; neighbours 1 Fe at 1.83 Å
F ×2 at 0.0668 0.3980 0.4107; neighbours 1 Fe at 1.87 Å
F ×2 at 0.4335 0.1019 0.9112; neighbours 1 Fe at 1.87 Å
Volume 167.6 Å³ per formula unit, formation energy −1500 kJ/mol

NaFeH8N2F6
Space group Fm-3m (No. 225), 72 atoms in the conventional cell
Cell: a = 8.491 Å
Na ×4 at 0.0000 0.0000 0.0000; neighbours 6 F at 2.32 Å
Fe ×4 at 0.0000 0.5000 0.0000; neighbours 6 F at 1.92 Å
H ×32 at 0.8192 0.3192 0.8192; neighbours 1 N at 1.02 Å
N ×8 at 0.7500 0.2500 0.7500; neighbours 4 H at 1.02 Å
F ×24 at 0.7266 0.0000 0.0000; neighbours 1 Fe at 1.92 Å, 1 Na at 2.32 Å
Volume 153.0 Å³ per formula unit, formation energy −2685 kJ/mol

FeH10N2OF5
Space group Pbcn (No. 60), 76 atoms in the conventional cell
Cell: a = 10.635 Å, b = 8.075 Å, c = 7.758 Å
Fe ×4 at 0.0000 0.8015 0.2500; neighbours 5 F at 1.90–1.95 Å, 1 O at 2.02 Å
H ×8 at 0.4759 0.6199 0.1496; neighbours 1 O at 0.99 Å
H ×8 at 0.1167 0.5009 0.3940; neighbours 1 N at 1.03 Å
H ×8 at 0.1836 0.3636 0.5313; neighbours 1 N at 1.03 Å
H ×8 at 0.7559 0.4469 0.4884; neighbours 1 N at 1.03 Å
H ×8 at 0.2563 0.4152 0.3505; neighbours 1 N at 1.02 Å
N ×8 at 0.3004 0.9593 0.4467; neighbours 4 H at 1.02 Å
O ×4 at 0.0000 0.0522 0.2500; neighbours 2 H at 0.99 Å, 1 Fe at 2.02 Å
F ×8 at 0.4349 0.2946 0.4785; neighbours 1 Fe at 1.90 Å
F ×8 at 0.1713 0.8109 0.1621; neighbours 1 Fe at 1.95 Å
F ×4 at 0.5000 0.0638 0.2500; neighbours 1 Fe at 1.92 Å
Volume 166.6 Å³ per formula unit, formation energy −2432 kJ/mol

FeH12N3O3F6
Space group R3c (No. 161), 150 atoms in the conventional cell
Cell: a = 11.340 Å, c = 11.552 Å
Fe ×6 at 0.3333 0.6667 0.8807; neighbours 6 F at 1.93–1.95 Å
H ×18 at 0.1178 0.4498 0.0229; neighbours 1 O at 1.00 Å
H ×18 at 0.6831 0.5847 0.2411; neighbours 1 N at 1.03 Å
H ×18 at 0.5969 0.5101 0.3620; neighbours 1 N at 1.04 Å
H ×18 at 0.5781 0.6366 0.3006; neighbours 1 N at 1.03 Å
N ×18 at 0.6446 0.6008 0.3163; neighbours 3 H at 1.03 Å, 1 O at 1.40 Å
O ×18 at 0.0831 0.3573 0.0567; neighbours 1 H at 1.00 Å, 1 N at 1.40 Å
F ×18 at 0.1710 0.5913 0.9776; neighbours 1 Fe at 1.95 Å
F ×18 at 0.4937 0.7689 0.7872; neighbours 1 Fe at 1.93 Å
Volume 214.4 Å³ per formula unit, formation energy −2671 kJ/mol

---

# Relaxed crystal structures (±1.2 kcal/mol per atom)

FeH5PNO4F
Space group P1 (No. 1), 26 atoms in the conventional cell
Cell: a = 4.777 Å, b = 5.803 Å, c = 8.966 Å, α = 89.98 °, β = 89.75 °, γ = 89.17 °
Fe ×1 at 0.5888 0.4857 0.4627; neighbours 5 O at 2.00–2.26 Å, 1 F at 2.06 Å
Fe ×1 at 0.0894 0.9931 0.5390; neighbours 5 O at 2.03–2.34 Å, 1 F at 2.05 Å
P ×1 at 0.4987 0.9955 0.3133; neighbours 4 O at 1.50–1.61 Å
P ×1 at 0.9949 0.5067 0.6870; neighbours 4 O at 1.50–1.61 Å
H ×1 at 0.1749 0.5150 0.9992; neighbours 1 N at 1.03 Å
H ×1 at 0.6748 0.0173 0.0005; neighbours 1 N at 1.03 Å
H ×1 at 0.1000 0.5103 0.1808; neighbours 1 N at 1.04 Å
H ×1 at 0.6006 0.0139 0.8191; neighbours 1 N at 1.04 Å
H ×1 at 0.4249 0.4368 0.1248; neighbours 1 N at 1.02 Å
H ×1 at 0.3187 0.7118 0.1137; neighbours 1 N at 1.03 Å
H ×1 at 0.8162 0.2168 0.8859; neighbours 1 N at 1.03 Å
H ×1 at 0.9265 0.9433 0.8736; neighbours 1 N at 1.02 Å
H ×1 at 0.8786 0.1704 0.2951; neighbours 1 O at 1.00 Å
H ×1 at 0.3795 0.6758 0.7037; neighbours 1 O at 1.00 Å
N ×1 at 0.2576 0.5427 0.1037; neighbours 4 H at 1.02–1.04 Å
N ×1 at 0.7574 0.0469 0.8957; neighbours 4 H at 1.02–1.04 Å
O ×1 at 0.9290 0.5064 0.8504; neighbours 1 P at 1.50 Å
O ×1 at 0.4319 0.0040 0.1504; neighbours 1 P at 1.50 Å
O ×1 at 0.3294 0.5190 0.6676; neighbours 1 H at 1.00 Å, 1 P at 1.61 Å, 1 Fe at 2.22 Å
O ×1 at 0.8320 0.0125 0.3316; neighbours 1 H at 1.00 Å, 1 P at 1.61 Å, 1 Fe at 2.24 Å
O ×1 at 0.8960 0.2935 0.6030; neighbours 1 P at 1.53 Å, 2 Fe at 2.04–2.22 Å
O ×1 at 0.8686 0.7121 0.6008; neighbours 1 P at 1.54 Å, 2 Fe at 2.03–2.26 Å
O ×1 at 0.3688 0.1956 0.4049; neighbours 1 P at 1.54 Å, 2 Fe at 2.06–2.15 Å
O ×1 at 0.4033 0.7775 0.3924; neighbours 1 P at 1.52 Å, 2 Fe at 2.00–2.34 Å
F ×1 at 0.8113 0.4346 0.2682; neighbours 1 Fe at 2.06 Å
F ×1 at 0.3083 0.9428 0.7328; neighbours 1 Fe at 2.05 Å
Volume 124.3 Å³ per formula unit, formation energy −444 kcal/mol

FeH4PNO4F
Space group Pna2_1 (No. 33), 96 atoms in the conventional cell
Cell: a = 12.896 Å, b = 6.425 Å, c = 10.629 Å
Fe ×4 at 0.8866 0.4855 0.0021; neighbours 4 O at 1.91–2.07 Å, 2 F at 1.98–2.01 Å
Fe ×4 at 0.7522 0.2502 0.2561; neighbours 2 F at 1.95–1.98 Å, 4 O at 1.96–2.04 Å
P ×4 at 0.0060 0.3296 0.2487; neighbours 4 O at 1.53 Å
P ×4 at 0.6858 0.4953 0.5070; neighbours 4 O at 1.53–1.55 Å
H ×4 at 0.9004 0.9367 0.3162; neighbours 1 N at 1.02 Å
H ×4 at 0.8810 0.7621 0.2069; neighbours 1 N at 1.03 Å
H ×4 at 0.8230 0.7272 0.3446; neighbours 1 N at 1.02 Å
H ×4 at 0.9497 0.6915 0.3337; neighbours 1 N at 1.03 Å
H ×4 at 0.6493 0.6289 0.9976; neighbours 1 N at 1.02 Å
H ×4 at 0.6060 0.5508 0.1375; neighbours 1 N at 1.03 Å
H ×4 at 0.5238 0.6673 0.0381; neighbours 1 N at 1.03 Å
H ×4 at 0.6183 0.8076 0.1029; neighbours 1 N at 1.02 Å
N ×4 at 0.8887 0.7808 0.3022; neighbours 4 H at 1.02 Å
N ×4 at 0.5995 0.6633 0.0690; neighbours 4 H at 1.02 Å
O ×4 at 0.9923 0.4672 0.1321; neighbours 1 P at 1.53 Å, 1 Fe at 1.94 Å
O ×4 at 0.0229 0.4763 0.3615; neighbours 1 P at 1.54 Å, 1 Fe at 1.91 Å
O ×4 at 0.9077 0.2014 0.2725; neighbours 1 P at 1.53 Å, 1 Fe at 2.04 Å
O ×4 at 0.1006 0.1875 0.2350; neighbours 1 P at 1.53 Å, 1 Fe at 2.01 Å
O ×4 at 0.6160 0.3038 0.5319; neighbours 1 P at 1.55 Å, 1 Fe at 2.07 Å
O ×4 at 0.6178 0.6847 0.4778; neighbours 1 P at 1.53 Å, 1 Fe at 1.95 Å
O ×4 at 0.7526 0.5354 0.6248; neighbours 1 P at 1.54 Å, 1 Fe at 1.96 Å
O ×4 at 0.7589 0.4512 0.3963; neighbours 1 P at 1.54 Å, 1 Fe at 1.97 Å
F ×4 at 0.7792 0.4713 0.1355; neighbours 2 Fe at 1.95–1.98 Å
F ×4 at 0.7347 0.0342 0.3875; neighbours 2 Fe at 1.98–2.01 Å
Volume 110.1 Å³ per formula unit, formation energy −444 kcal/mol